Crystal structures (calculated, ±0.03 eV/atom)

MgCu6OF11
Space group P1 (No. 1), 19 atoms in the conventional cell
Cell: a = 5.311 Å, b = 5.774 Å, c = 7.273 Å, α = 86.76 °, β = 88.68 °, γ = 88.44 °
Mg ×1 at 0.4927 0.4685 0.4988; neighbours 5 F at 1.91–2.05 Å, 1 O at 2.08 Å
Cu ×1 at 0.0052 0.0139 0.9919; neighbours 6 F at 1.88–2.35 Å
Cu ×1 at 0.5091 0.5131 0.9933; neighbours 1 O at 1.91 Å, 5 F at 1.95–2.36 Å
Cu ×1 at 0.9525 0.4347 0.7449; neighbours 1 O at 1.87 Å, 3 F at 1.91–2.01 Å
Cu ×1 at 0.5275 0.8864 0.6831; neighbours 4 F at 1.89–2.30 Å, 1 O at 1.92 Å
Cu ×1 at 0.4727 0.0442 0.2444; neighbours 3 F at 1.94–2.08 Å
Cu ×1 at 0.9821 0.6368 0.3163; neighbours 6 F at 1.86–2.28 Å
O ×1 at 0.6299 0.5715 0.7457; neighbours 3 Cu at 1.87–1.92 Å, 1 Mg at 2.08 Å
F ×1 at 0.2191 0.3532 0.9091; neighbours 3 Cu at 1.91–2.33 Å
F ×1 at 0.8682 0.0974 0.7568; neighbours 3 Cu at 1.91–2.30 Å
F ×1 at 0.3076 0.8696 0.9034; neighbours 3 Cu at 1.90–2.36 Å
F ×1 at 0.3889 0.1630 0.5724; neighbours 1 Cu at 1.89 Å, 1 Mg at 1.91 Å
F ×1 at 0.1568 0.6223 0.5590; neighbours 2 Cu at 2.00 Å, 1 Mg at 2.02 Å
F ×1 at 0.8250 0.3726 0.4148; neighbours 1 Cu at 1.86 Å, 1 Mg at 1.93 Å
F ×1 at 0.6205 0.7961 0.4343; neighbours 3 Cu at 1.96–2.28 Å, 1 Mg at 2.05 Å
F ×1 at 0.3633 0.4773 0.2417; neighbours 2 Cu at 1.95–2.27 Å, 1 Mg at 2.00 Å
F ×1 at 0.7254 0.1841 0.0806; neighbours 3 Cu at 1.88–2.26 Å
F ×1 at 0.1179 0.9292 0.2392; neighbours 3 Cu at 1.90–2.02 Å
F ×1 at 0.8072 0.6660 0.0838; neighbours 3 Cu at 1.95–2.35 Å
Volume 222.5 Å³ per formula unit, formation energy −1.911 eV/atom

---

MgCu6OF11
Space group P1 (No. 1), 19 atoms in the conventional cell
Cell: a = 5.156 Å, b = 5.457 Å, c = 8.050 Å, α = 87.84 °, β = 85.93 °, γ = 78.18 °
Mg ×1 at 0.0169 0.3308 0.1709; neighbours 6 F at 1.94–2.00 Å
Cu ×1 at 0.8296 0.8755 0.9309; neighbours 4 F at 1.86–2.21 Å, 1 O at 1.94 Å
Cu ×1 at 0.5000 0.4580 0.9239; neighbours 3 F at 1.86–2.08 Å, 1 O at 1.90 Å
Cu ×1 at 0.9901 0.3565 0.6853; neighbours 3 F at 1.89–1.97 Å, 1 O at 1.90 Å
Cu ×1 at 0.4791 0.8228 0.6740; neighbours 4 F at 1.88–2.26 Å, 1 O at 1.90 Å
Cu ×1 at 0.5140 0.1642 0.3480; neighbours 4 F at 1.88–1.93 Å
Cu ×1 at 0.0848 0.7741 0.3915; neighbours 4 F at 2.02–2.16 Å
O ×1 at 0.7464 0.6158 0.7971; neighbours 4 Cu at 1.90–1.94 Å
F ×1 at 0.2145 0.2968 0.9521; neighbours 1 Cu at 1.86 Å, 1 Mg at 1.97 Å
F ×1 at 0.7534 0.1264 0.7559; neighbours 2 Cu at 1.93–1.97 Å
F ×1 at 0.2655 0.7839 0.8832; neighbours 3 Cu at 1.97–2.21 Å
F ×1 at 0.2249 0.0824 0.5836; neighbours 2 Cu at 1.88 Å
F ×1 at 0.2268 0.5585 0.5960; neighbours 3 Cu at 1.89–2.26 Å
F ×1 at 0.8046 0.3125 0.3828; neighbours 1 Cu at 1.88 Å, 1 Mg at 1.97 Å
F ×1 at 0.6798 0.8633 0.4641; neighbours 3 Cu at 1.93–2.09 Å
F ×1 at 0.3126 0.4615 0.2527; neighbours 2 Cu at 1.90–2.16 Å, 1 Mg at 1.97 Å
F ×1 at 0.7455 0.1886 0.0631; neighbours 1 Mg at 1.99 Å, 2 Cu at 2.00–2.08 Å
F ×1 at 0.2558 0.0168 0.2477; neighbours 2 Cu at 1.93–2.02 Å, 1 Mg at 2.00 Å
F ×1 at 0.8418 0.6744 0.1238; neighbours 1 Cu at 1.86 Å, 1 Mg at 1.94 Å
Volume 221.1 Å³ per formula unit, formation energy −1.935 eV/atom

---

MgCu6O2F10
Space group P1 (No. 1), 19 atoms in the conventional cell
Cell: a = 5.469 Å, b = 6.112 Å, c = 7.920 Å, α = 111.72 °, β = 93.09 °, γ = 113.24 °
Mg ×1 at 0.3796 0.0332 0.8325; neighbours 6 F at 1.89–2.09 Å
Cu ×1 at 0.9276 0.9966 0.5292; neighbours 2 O at 1.84–1.94 Å, 3 F at 2.06–2.19 Å
Cu ×1 at 0.2877 0.5058 0.8228; neighbours 1 O at 1.87 Å, 4 F at 1.94–2.27 Å
Cu ×1 at 0.6603 0.5118 0.1915; neighbours 1 O at 1.88 Å, 5 F at 1.94–2.28 Å
Cu ×1 at 0.3122 0.9442 0.3226; neighbours 3 F at 1.90–1.98 Å, 1 O at 1.93 Å
Cu ×1 at 0.9810 0.4940 0.5032; neighbours 2 O at 1.87–1.94 Å, 2 F at 1.96 Å
Cu ×1 at 0.9498 0.0041 0.0191; neighbours 6 F at 1.88–2.34 Å
O ×1 at 0.9423 0.3219 0.6592; neighbours 3 Cu at 1.84–1.87 Å
O ×1 at 0.9968 0.7087 0.3705; neighbours 4 Cu at 1.88–1.94 Å
F ×1 at 0.7360 0.2389 0.0038; neighbours 1 Mg at 1.93 Å, 2 Cu at 1.98–2.21 Å
F ×1 at 0.9555 0.8891 0.7572; neighbours 2 Cu at 1.93–2.15 Å, 1 Mg at 2.09 Å
F ×1 at 0.3638 0.7275 0.6406; neighbours 1 Mg at 1.89 Å, 2 Cu at 1.96–2.27 Å
F ×1 at 0.6543 0.6851 0.9821; neighbours 3 Cu at 1.88–2.28 Å
F ×1 at 0.3599 0.2076 0.6753; neighbours 1 Mg at 1.94 Å, 2 Cu at 1.97–2.19 Å
F ×1 at 0.5521 0.7873 0.3415; neighbours 3 Cu at 1.93–2.06 Å
F ×1 at 0.2918 0.2981 0.0358; neighbours 2 Cu at 1.94–1.97 Å, 1 Mg at 2.05 Å
F ×1 at 0.6152 0.2509 0.3411; neighbours 3 Cu at 1.90–2.26 Å
F ×1 at 0.0762 0.1036 0.2787; neighbours 2 Cu at 1.91–1.98 Å
F ×1 at 0.2579 0.8212 0.9849; neighbours 2 Cu at 1.96–2.34 Å, 1 Mg at 2.04 Å
Volume 219.7 Å³ per formula unit, formation energy −1.863 eV/atom